## Relaxed crystal structures (calculated, ±0.03 eV/atom)

### ScBr3
Space group P6_3/mmc (No. 194), 8 atoms in the conventional cell
Cell: a = 9.519 Å, c = 3.494 Å
Sc ×2 at 0.3333 0.6667 0.7500; neighbours 6 Br at 2.66 Å
Br ×6 at 0.2120 0.4240 0.2500; neighbours 2 Sc at 2.66 Å
Volume 137.1 Å³ per formula unit, formation energy -1.842 eV/atom

### Se3Br
Space group I4/mmm (No. 139), 8 atoms in the conventional cell
Cell: a = 3.754 Å, c = 14.029 Å
Se ×4 at 0.5000 0.0000 0.2500; neighbours 4 Se at 2.65 Å
Se ×2 at 0.5000 0.5000 0.0000; neighbours 4 Br at 2.65 Å
Br ×2 at 0.5000 0.5000 0.5000; neighbours 4 Se at 2.65 Å
Volume 98.9 Å³ per formula unit, formation energy 0.404 eV/atom

## Relaxed crystal structures (±0.7 kcal/mol per atom)

### SeBr3
Space group I4/mmm (No. 139), 8 atoms in the conventional cell
Cell: a = 3.914 Å, c = 13.815 Å
Se ×2; neighbours 4 Br at 2.77 Å
Br ×4; neighbours 4 Br at 2.77 Å
Br ×2; neighbours 4 Se at 2.77 Å
Volume 105.8 Å³ per formula unit, formation energy 37 kcal/mol

### Ta2Se17Br12
Space group P-1 (No. 2), 62 atoms in the conventional cell
Cell: a = 11.707 Å, b = 13.197 Å, c = 13.346 Å, α = 112.14 °, β = 98.22 °, γ = 98.85 °
Ta ×2; neighbours 6 Br at 2.48–2.55 Å
Ta ×2; neighbours 6 Br at 2.46–2.63 Å
Se ×2; neighbours 2 Se at 2.30–2.40 Å
Se ×2; neighbours 2 Se at 2.30–2.35 Å
Se ×2; neighbours 2 Se at 2.32–2.35 Å
Se ×2; neighbours 2 Se at 2.32–2.38 Å
Se ×2; neighbours 2 Se at 2.27–2.38 Å
Se ×2; neighbours 2 Se at 2.27–2.50 Å
Se ×2; neighbours 3 Se at 2.35–2.50 Å
Se ×2; neighbours 2 Se at 2.34 Å
Se ×2; neighbours 2 Se at 2.32 Å
Se ×2; neighbours 2 Se at 2.32–2.36 Å
Se ×2; neighbours 3 Se at 2.36–2.49 Å
Se ×2; neighbours 2 Se at 2.27–2.49 Å
Se ×2; neighbours 2 Se at 2.27–2.36 Å
Se ×2; neighbours 2 Se at 2.32–2.36 Å
Se ×2; neighbours 2 Se at 2.32 Å
Se ×2; neighbours 2 Se at 2.32–2.33 Å
Se ×2; neighbours 2 Se at 2.32–2.40 Å
Br ×2; neighbours 1 Ta at 2.52 Å
Br ×2; neighbours 1 Ta at 2.55 Å
Br ×2; neighbours 1 Ta at 2.48 Å
Br ×2; neighbours 1 Ta at 2.49 Å
Br ×2; neighbours 1 Ta at 2.48 Å
Br ×2; neighbours 1 Ta at 2.51 Å
Br ×2; neighbours 1 Ta at 2.52 Å
Br ×2; neighbours 1 Ta at 2.47 Å
Br ×2; neighbours 1 Ta at 2.49 Å
Br ×2; neighbours 1 Ta at 2.48 Å
Br ×2; neighbours 1 Ta at 2.63 Å
Br ×2; neighbours 1 Ta at 2.46 Å
Volume 920.5 Å³ per formula unit, formation energy -285 kcal/mol

### Tl5Se2Br
Space group I4/mcm (No. 140), 32 atoms in the conventional cell
Cell: a = 8.542 Å, c = 12.792 Å
Tl ×16; neighbours 3 Se at 3.01–3.21 Å, 2 Br at 3.52 Å
Tl ×4; neighbours 2 Br at 3.20 Å, 4 Se at 3.22 Å
Se ×8; neighbours 8 Tl at 3.01–3.22 Å
Br ×4; neighbours 10 Tl at 3.20–3.52 Å
Volume 233.4 Å³ per formula unit, formation energy -85 kcal/mol
Same arrangement of atoms: Tl5Se2I

### YSeBr
Space group F-43m (No. 216), 12 atoms in the conventional cell
Cell: a = 6.923 Å
Y ×4; neighbours 4 Se at 3.00 Å, 6 Br at 3.46 Å
Se ×4; neighbours 4 Y at 3.00 Å
Br ×4; neighbours 6 Y at 3.46 Å
Volume 83.0 Å³ per formula unit, formation energy -85 kcal/mol

### SiBr2
Space group P2_1/c (No. 14), 60 atoms in the conventional cell
Cell: a = 10.223 Å, b = 14.611 Å, c = 14.793 Å, β = 119.87 °
Si ×4; neighbours 2 Br at 2.20 Å, 2 Si at 2.36 Å
Si ×4; neighbours 2 Br at 2.20 Å, 2 Si at 2.34–2.36 Å
Si ×4; neighbours 2 Br at 2.20 Å, 2 Si at 2.35–2.37 Å
Si ×4; neighbours 2 Br at 2.20 Å, 2 Si at 2.33–2.35 Å
Si ×4; neighbours 2 Br at 2.20 Å, 2 Si at 2.33 Å
Br ×4; neighbours 1 Si at 2.20 Å
Br ×4; neighbours 1 Si at 2.21 Å
Br ×4; neighbours 1 Si at 2.21 Å
Br ×4; neighbours 1 Si at 2.20 Å
Br ×4; neighbours 1 Si at 2.20 Å
Br ×4; neighbours 1 Si at 2.20 Å
Br ×4; neighbours 1 Si at 2.20 Å
Br ×4; neighbours 1 Si at 2.20 Å
Br ×4; neighbours 1 Si at 2.20 Å
Br ×4; neighbours 1 Si at 2.20 Å
Volume 95.8 Å³ per formula unit, formation energy -49 kcal/mol

### SiBr4
Space group P2_1/c (No. 14), 20 atoms in the conventional cell
Cell: a = 10.023 Å, b = 6.617 Å, c = 10.087 Å, β = 102.61 °
Si ×4; neighbours 4 Br at 2.18 Å
Br ×4; neighbours 1 Si at 2.18 Å
Br ×4; neighbours 1 Si at 2.18 Å
Br ×4; neighbours 1 Si at 2.18 Å
Br ×4; neighbours 1 Si at 2.19 Å
Volume 163.2 Å³ per formula unit, formation energy -108 kcal/mol